Relaxed crystal structures (computed, ±3 kJ/mol per atom)

NaWCl2O2
Space group Amm2 (No. 38), 12 atoms in the conventional cell
Cell: a = 3.781 Å, b = 3.784 Å, c = 15.625 Å
Na ×2 at 0.0000 0.0000 0.2815; neighbours 6 Cl at 2.72–2.84 Å
W ×2 at 0.5000 0.0000 0.0026; neighbours 4 O at 1.89 Å, 2 Cl at 2.40–2.49 Å
Cl ×2 at 0.5000 0.5000 0.3435; neighbours 1 W at 2.49 Å, 4 Na at 2.84 Å
Cl ×2 at 0.5000 0.0000 0.1564; neighbours 1 W at 2.40 Å, 2 Na at 2.72 Å
O ×2 at 0.5000 0.5000 0.0008; neighbours 2 W at 1.89 Å
O ×2 at 0.0000 0.0000 0.0012; neighbours 2 W at 1.89 Å
Volume 111.8 Å³ per formula unit, formation energy -1075 kJ/mol

Na2ZnCl4O3
Space group P1 (No. 1), 10 atoms in the conventional cell
Cell: a = 5.838 Å, b = 6.522 Å, c = 6.936 Å, α = 115.78 °, β = 109.03 °, γ = 96.43 °
Na ×1 at 0.1824 0.7377 0.5344; neighbours 2 O at 2.41–2.60 Å, 5 Cl at 2.68–3.08 Å
Na ×1 at 0.6297 0.9841 0.3039; neighbours 2 O at 2.35–2.41 Å, 3 Cl at 2.78–2.83 Å
Zn ×1 at 0.0186 0.1619 0.9716; neighbours 1 O at 2.03 Å, 3 Cl at 2.25 Å
Cl ×1 at 0.9857 0.6513 0.0274; neighbours 3 O at 1.47–1.50 Å, 1 Na at 3.08 Å
Cl ×1 at 0.0583 0.2572 0.3370; neighbours 1 Zn at 2.25 Å, 2 Na at 2.71–2.78 Å
Cl ×1 at 0.7377 0.8281 0.6376; neighbours 1 Zn at 2.27 Å, 3 Na at 2.83–3.01 Å
Cl ×1 at 0.3976 0.1148 0.9737; neighbours 1 Zn at 2.26 Å, 2 Na at 2.68–2.78 Å
O ×1 at 0.8245 0.6790 0.1556; neighbours 1 Cl at 1.47 Å, 2 Na at 2.41–2.60 Å
O ×1 at 0.9168 0.3891 0.8564; neighbours 1 Cl at 1.50 Å, 1 Zn at 2.03 Å
O ×1 at 0.2485 0.7168 0.2024; neighbours 1 Cl at 1.48 Å, 2 Na at 2.35–2.41 Å
Volume 214.6 Å³ per formula unit, formation energy -1161 kJ/mol

Na2PdCl4
Space group P4/ncc (No. 130), 28 atoms in the conventional cell, origin choice 2
Cell: a = 9.502 Å, c = 7.380 Å
Na ×8 at 0.0572 0.9428 0.2500; neighbours 6 Cl at 2.77 Å
Pd ×4 at 0.2500 0.2500 0.0657; neighbours 4 Cl at 2.31 Å
Cl ×16 at 0.1952 0.0135 0.5701; neighbours 1 Pd at 2.31 Å, 3 Na at 2.77 Å
Volume 166.6 Å³ per formula unit, formation energy -1004 kJ/mol

Na3Pr5Cl18
Space group P-6 (No. 174), 26 atoms in the conventional cell
Cell: a = 7.502 Å, c = 12.646 Å
Na ×1 at 0.3333 0.6667 0.5000; neighbours 9 Cl at 2.97–3.03 Å
Na ×2 at 0.0000 0.0000 0.2722; neighbours 6 Cl at 2.74–2.97 Å
Pr ×2 at 0.3333 0.6667 0.8312; neighbours 9 Cl at 2.82–2.98 Å
Pr ×1 at 0.6667 0.3333 0.0000; neighbours 9 Cl at 2.87–2.95 Å
Pr ×2 at 0.6667 0.3333 0.3405; neighbours 9 Cl at 2.81–2.98 Å
Cl ×3 at 0.3063 0.9141 0.0000; neighbours 3 Pr at 2.90–2.95 Å
Cl ×6 at 0.3064 0.9189 0.3263; neighbours 2 Na at 2.74–2.97 Å, 2 Pr at 2.82–2.93 Å
Cl ×6 at 0.3876 0.3001 0.8358; neighbours 3 Pr at 2.87–2.98 Å, 1 Na at 2.97 Å
Cl ×3 at 0.3879 0.2927 0.5000; neighbours 2 Pr at 2.81 Å, 1 Na at 3.03 Å
Volume 616.3 Å³ per formula unit, formation energy -6424 kJ/mol
Same arrangement of atoms: Na3Ce5Cl18